Crystal structures (calculated, ±0.03 eV/atom)

### Li4Fe3Sn2Sb3O16
Space group P1 (No. 1), 28 atoms in the conventional cell
Cell: a = 6.126 Å, b = 6.172 Å, c = 9.621 Å, α = 91.09 °, β = 90.22 °, γ = 119.20 °
Li ×1 at 0.3480 0.6875 0.1121; neighbours 4 O at 1.93–2.09 Å
Li ×1 at 0.0521 0.1251 0.0341; neighbours 3 O at 1.77–1.98 Å
Li ×1 at 0.0033 0.0066 0.5004; neighbours 4 O at 1.82–2.03 Å
Li ×1 at 0.6813 0.3518 0.5929; neighbours 4 O at 1.90–2.25 Å
Fe ×1 at 0.1647 0.3320 0.7792; neighbours 6 O at 2.05–2.20 Å
Fe ×1 at 0.8224 0.1555 0.2877; neighbours 6 O at 2.06–2.27 Å
Fe ×1 at 0.3369 0.1572 0.2893; neighbours 6 O at 2.06–2.25 Å
Sn ×1 at 0.3260 0.6422 0.4983; neighbours 6 O at 1.98–2.29 Å
Sn ×1 at 0.6487 0.3143 0.0161; neighbours 6 O at 2.02–2.18 Å
Sb ×1 at 0.6576 0.8228 0.7875; neighbours 6 O at 1.97–2.04 Å
Sb ×1 at 0.1622 0.8223 0.7929; neighbours 6 O at 2.04–2.15 Å
Sb ×1 at 0.8282 0.6512 0.2828; neighbours 6 O at 1.92–2.06 Å
O ×1 at 0.6684 0.8149 0.4029; neighbours 1 Li at 2.02 Å, 1 Sb at 2.06 Å, 1 Sn at 2.06 Å, 1 Fe at 2.17 Å
O ×1 at 0.4830 0.9568 0.6620; neighbours 2 Sb at 2.04–2.15 Å, 1 Li at 2.25 Å, 1 Sn at 2.29 Å
O ×1 at 0.3529 0.6721 0.9001; neighbours 2 Sb at 1.97–2.09 Å, 1 Li at 2.04 Å, 1 Fe at 2.15 Å
O ×1 at 0.9782 0.9788 0.6879; neighbours 1 Li at 1.82 Å, 2 Sb at 1.98–2.08 Å, 1 Fe at 2.08 Å
O ×1 at 0.9854 0.9660 0.1931; neighbours 1 Li at 1.77 Å, 1 Sb at 1.92 Å, 2 Fe at 2.07 Å
O ×1 at 0.1506 0.8130 0.4034; neighbours 1 Li at 2.03 Å, 1 Sn at 2.06 Å, 1 Sb at 2.06 Å, 1 Fe at 2.18 Å
O ×1 at 0.4969 0.5342 0.6566; neighbours 1 Sb at 1.98 Å, 1 Li at 2.03 Å, 1 Sn at 2.14 Å, 1 Fe at 2.16 Å
O ×1 at 0.0464 0.5263 0.6578; neighbours 1 Li at 2.04 Å, 1 Sb at 2.04 Å, 1 Fe at 2.05 Å, 1 Sn at 2.16 Å
O ×1 at 0.8107 0.6496 0.8938; neighbours 2 Sb at 2.02–2.13 Å, 1 Sn at 2.18 Å
O ×1 at 0.1585 0.3110 0.4054; neighbours 1 Li at 1.90 Å, 1 Sn at 1.98 Å, 2 Fe at 2.08–2.11 Å
O ×1 at 0.9632 0.4888 0.1482; neighbours 1 Sb at 2.03 Å, 1 Li at 2.09 Å, 1 Sn at 2.10 Å, 1 Fe at 2.27 Å
O ×1 at 0.5261 0.4933 0.1564; neighbours 1 Sb at 2.01 Å, 1 Li at 2.02 Å, 1 Sn at 2.09 Å, 1 Fe at 2.25 Å
O ×1 at 0.6839 0.3585 0.3953; neighbours 1 Li at 1.90 Å, 1 Sb at 1.93 Å, 2 Fe at 2.09–2.11 Å
O ×1 at 0.8190 0.1441 0.8985; neighbours 1 Li at 1.98 Å, 1 Sb at 2.01 Å, 1 Sn at 2.12 Å, 1 Fe at 2.20 Å
O ×1 at 0.5187 0.0385 0.1546; neighbours 1 Li at 1.93 Å, 1 Sn at 2.02 Å, 2 Fe at 2.06 Å
O ×1 at 0.3196 0.1717 0.9027; neighbours 1 Li at 1.98 Å, 1 Sn at 2.06 Å, 1 Fe at 2.06 Å, 1 Sb at 2.14 Å
Volume 317.5 Å³ per formula unit, formation energy −1.784 eV/atom

### Li4FeSbTe2O12
Space group P1 (No. 1), 20 atoms in the conventional cell
Cell: a = 5.052 Å, b = 5.329 Å, c = 7.347 Å, α = 85.96 °, β = 89.95 °, γ = 89.92 °
Li ×1 at 0.0054 0.5550 0.2968; neighbours 6 O at 1.92–2.40 Å
Li ×1 at 0.4946 0.0756 0.7680; neighbours 6 O at 1.89–2.49 Å
Li ×1 at 0.9962 0.4469 0.7143; neighbours 6 O at 1.89–2.44 Å
Li ×1 at 0.5006 0.1023 0.3052; neighbours 6 O at 1.96–2.19 Å
Fe ×1 at 0.4994 0.5210 0.5025; neighbours 6 O at 1.93–2.08 Å
Sb ×1 at 0.0017 0.9980 0.0048; neighbours 6 O at 1.94–1.99 Å
Te ×1 at 0.9976 0.9999 0.5023; neighbours 6 O at 1.88–1.97 Å
Te ×1 at 0.5026 0.5047 0.0009; neighbours 6 O at 1.86–1.96 Å
O ×1 at 0.6963 0.8226 0.4311; neighbours 1 Te at 1.89 Å, 1 Fe at 1.93 Å, 2 Li at 1.96–2.37 Å
O ×1 at 0.8683 0.0064 0.7521; neighbours 2 Li at 1.93–2.43 Å, 1 Te at 1.95 Å, 1 Sb at 1.97 Å
O ×1 at 0.6802 0.1841 0.0657; neighbours 1 Te at 1.96 Å, 1 Sb at 1.97 Å, 2 Li at 2.00–2.49 Å
O ×1 at 0.8131 0.3031 0.4422; neighbours 1 Te at 1.89 Å, 3 Li at 1.92–2.38 Å, 1 Fe at 2.03 Å
O ×1 at 0.1995 0.3070 0.9249; neighbours 2 Li at 1.96–2.29 Å, 1 Te at 1.96 Å, 1 Sb at 1.98 Å
O ×1 at 0.6249 0.4871 0.7614; neighbours 1 Te at 1.87 Å, 2 Li at 1.92–2.29 Å, 1 Fe at 2.00 Å
O ×1 at 0.3743 0.4841 0.2390; neighbours 1 Te at 1.86 Å, 2 Li at 1.95–2.15 Å, 1 Fe at 2.06 Å
O ×1 at 0.8191 0.6767 0.0688; neighbours 1 Te at 1.93 Å, 1 Sb at 1.97 Å, 1 Li at 1.99 Å
O ×1 at 0.1671 0.6872 0.5538; neighbours 1 Te at 1.89 Å, 2 Li at 1.89–2.22 Å, 1 Fe at 1.95 Å
O ×1 at 0.3197 0.8120 0.9288; neighbours 1 Te at 1.92 Å, 1 Li at 1.98 Å, 1 Sb at 1.99 Å
O ×1 at 0.1367 0.9869 0.2530; neighbours 1 Sb at 1.94 Å, 1 Te at 1.97 Å, 2 Li at 1.99–2.40 Å
O ×1 at 0.3025 0.1819 0.5557; neighbours 1 Te at 1.88 Å, 3 Li at 1.89–2.44 Å, 1 Fe at 2.08 Å
Volume 197.3 Å³ per formula unit, formation energy −1.725 eV/atom

### Li4Fe3V3Sb2O16
Space group P1 (No. 1), 28 atoms in the conventional cell
Cell: a = 5.869 Å, b = 5.875 Å, c = 9.591 Å, α = 89.97 °, β = 89.96 °, γ = 60.14 °
Li ×1 at 0.3344 0.3323 0.0969; neighbours 4 O at 1.94–1.97 Å
Li ×1 at 0.9980 0.9967 0.0105; neighbours 4 O at 1.79–1.99 Å
Li ×1 at 0.9989 0.0051 0.5117; neighbours 4 O at 1.79–1.99 Å
Li ×1 at 0.6689 0.6661 0.5976; neighbours 4 O at 1.95–1.96 Å
V ×1 at 0.6538 0.1699 0.7847; neighbours 6 O at 1.93–2.09 Å
V ×1 at 0.8298 0.3459 0.2851; neighbours 6 O at 1.93–2.09 Å, 1 V at 2.84 Å
V ×1 at 0.8248 0.8326 0.2857; neighbours 6 O at 1.94–2.08 Å, 1 V at 2.84 Å
Fe ×1 at 0.1671 0.1719 0.7874; neighbours 6 O at 1.93–2.08 Å
Fe ×1 at 0.1737 0.6571 0.7861; neighbours 6 O at 1.95–2.08 Å
Fe ×1 at 0.3405 0.8267 0.2876; neighbours 6 O at 1.96–2.07 Å
Sb ×1 at 0.3331 0.3352 0.5118; neighbours 6 O at 1.97–2.04 Å
Sb ×1 at 0.6657 0.6652 0.0117; neighbours 6 O at 1.97–2.04 Å
O ×1 at 0.1716 0.1658 0.4053; neighbours 1 Sb at 1.97 Å, 1 Li at 1.98 Å, 1 Fe at 2.06 Å, 1 V at 2.09 Å
O ×1 at 0.0381 0.4795 0.6525; neighbours 1 Li at 1.95 Å, 1 Sb at 2.02 Å, 2 Fe at 2.04 Å
O ×1 at 0.3354 0.3318 0.8947; neighbours 1 V at 1.93 Å, 1 Li at 1.94 Å, 2 Fe at 1.96 Å
O ×1 at 0.9968 0.0012 0.6978; neighbours 1 Li at 1.79 Å, 2 Fe at 1.93 Å, 1 V at 1.93 Å
O ×1 at 0.9967 0.0027 0.1967; neighbours 1 Li at 1.79 Å, 2 V at 1.94 Å, 1 Fe at 1.96 Å
O ×1 at 0.1630 0.6686 0.4058; neighbours 1 Sb at 1.98 Å, 1 Li at 1.99 Å, 1 Fe at 2.05 Å, 1 V at 2.07 Å
O ×1 at 0.4872 0.0373 0.6532; neighbours 1 Li at 1.96 Å, 1 V at 1.98 Å, 1 Sb at 2.04 Å, 1 Fe at 2.08 Å
O ×1 at 0.4829 0.4822 0.6510; neighbours 1 Li at 1.95 Å, 1 Sb at 2.02 Å, 1 Fe at 2.04 Å, 1 V at 2.04 Å
O ×1 at 0.3352 0.8329 0.9053; neighbours 1 Sb at 1.97 Å, 1 Li at 1.99 Å, 2 Fe at 2.06 Å
O ×1 at 0.6670 0.1725 0.4056; neighbours 1 Li at 1.97 Å, 1 Sb at 1.98 Å, 2 V at 2.06–2.08 Å
O ×1 at 0.5151 0.5207 0.1522; neighbours 1 Li at 1.95 Å, 1 Sb at 2.02 Å, 1 Fe at 2.03 Å, 1 V at 2.05 Å
O ×1 at 0.5259 0.9618 0.1546; neighbours 1 Li at 1.97 Å, 1 V at 1.98 Å, 1 Sb at 2.04 Å, 1 Fe at 2.07 Å
O ×1 at 0.6699 0.6648 0.3946; neighbours 2 V at 1.93 Å, 1 Li at 1.95 Å, 1 Fe at 1.97 Å
O ×1 at 0.8298 0.3324 0.9062; neighbours 1 Sb at 1.97 Å, 1 Li at 1.98 Å, 1 Fe at 2.06 Å, 1 V at 2.08 Å
O ×1 at 0.9631 0.5121 0.1543; neighbours 1 Li at 1.97 Å, 2 V at 1.97–2.07 Å, 1 Sb at 2.04 Å
O ×1 at 0.8336 0.8286 0.9058; neighbours 1 Sb at 1.97 Å, 1 Li at 1.97 Å, 1 Fe at 2.08 Å, 1 V at 2.09 Å
Volume 286.8 Å³ per formula unit, formation energy −2.117 eV/atom

### Li4Fe2V3Sb3O16
Space group Cm (No. 8), 56 atoms in the conventional cell
Cell: a = 10.444 Å, b = 6.025 Å, c = 9.733 Å, β = 90.68 °
Li ×2 at 0.8360 0.5000 0.8711; neighbours 4 O at 1.94–2.26 Å
Li ×2 at 0.5103 0.5000 0.9911; neighbours 4 O at 1.73–2.07 Å
Li ×2 at 0.5029 0.5000 0.5051; neighbours 4 O at 1.79–1.92 Å
Li ×2 at 0.6746 0.0000 0.4027; neighbours 4 O at 1.94–2.05 Å
V ×2 at 0.6687 0.5000 0.2178; neighbours 6 O at 1.99–2.09 Å
V ×4 at 0.5820 0.2469 0.7139; neighbours 6 O at 1.99–2.07 Å
Fe ×2 at 0.8242 0.5000 0.5121; neighbours 6 O at 2.03–2.49 Å
Fe ×2 at 0.6549 0.0000 0.9785; neighbours 6 O at 2.02–2.31 Å
Sb ×4 at 0.9162 0.7471 0.2159; neighbours 6 O at 1.94–2.02 Å
Sb ×2 at 0.8285 0.0000 0.7154; neighbours 6 O at 1.96–2.01 Å
O ×4 at 0.9164 0.7680 0.6019; neighbours 1 Li at 1.92 Å, 1 Sb at 2.01 Å, 1 V at 2.04 Å, 1 Fe at 2.07 Å
O ×2 at 0.9894 0.5000 0.3297; neighbours 2 Sb at 2.00 Å, 1 Li at 2.05 Å, 1 Fe at 2.49 Å
O ×2 at 0.8371 0.5000 0.1038; neighbours 2 Sb at 2.02 Å, 1 V at 2.09 Å, 1 Li at 2.26 Å
O ×2 at 0.9969 0.0000 0.3210; neighbours 1 Li at 1.79 Å, 2 Sb at 2.01 Å, 1 V at 2.07 Å
O ×2 at 0.9933 0.0000 0.8146; neighbours 1 Li at 1.73 Å, 1 Sb at 1.96 Å, 2 V at 2.04 Å
O ×4 at 0.7630 0.7280 0.3269; neighbours 1 Sb at 1.94 Å, 1 V at 1.99 Å, 1 Li at 2.02 Å, 1 Fe at 2.35 Å
O ×2 at 0.8437 0.0000 0.1037; neighbours 2 Sb at 2.02 Å, 1 Li at 2.07 Å, 1 Fe at 2.31 Å
O ×2 at 0.6533 0.5000 0.6088; neighbours 1 Li at 1.86 Å, 2 V at 1.99 Å, 1 Fe at 2.03 Å
O ×4 at 0.7431 0.2244 0.8318; neighbours 1 Li at 1.96 Å, 1 Sb at 1.98 Å, 1 V at 2.03 Å, 1 Fe at 2.18 Å
O ×2 at 0.6698 0.0000 0.6017; neighbours 1 Li at 1.94 Å, 1 Sb at 1.98 Å, 2 V at 2.07 Å
O ×4 at 0.5739 0.2670 0.1096; neighbours 1 Li at 1.93 Å, 1 Sb at 1.96 Å, 1 V at 2.01 Å, 1 Fe at 2.23 Å
O ×2 at 0.5170 0.0000 0.8305; neighbours 1 Li at 1.94 Å, 2 V at 1.99 Å, 1 Fe at 2.02 Å
Volume 306.2 Å³ per formula unit, formation energy −2.027 eV/atom

### LiSc4Fe4O12
Space group P1 (No. 1), 21 atoms in the conventional cell
Cell: a = 5.046 Å, b = 5.470 Å, c = 7.639 Å, α = 89.91 °, β = 87.88 °, γ = 88.85 °
Li ×1 at 0.9409 0.7119 0.7802; neighbours 5 O at 1.72–2.48 Å
Sc ×1 at 0.9878 0.9210 0.2348; neighbours 7 O at 2.06–2.54 Å
Sc ×1 at 0.5506 0.4141 0.2467; neighbours 8 O at 2.05–2.85 Å
Sc ×1 at 0.4630 0.5642 0.7474; neighbours 8 O at 2.05–2.85 Å
Sc ×1 at 0.0530 0.1112 0.7625; neighbours 7 O at 2.01–2.54 Å
Fe ×1 at 0.0249 0.4785 0.0324; neighbours 6 O at 1.96–2.55 Å
Fe ×1 at 0.0076 0.4849 0.4845; neighbours 6 O at 1.94–2.16 Å
Fe ×1 at 0.5132 0.9840 0.9990; neighbours 6 O at 1.94–2.08 Å
Fe ×1 at 0.5108 0.9873 0.4978; neighbours 6 O at 1.97–2.10 Å
O ×1 at 0.8412 0.4225 0.7289; neighbours 1 Li at 1.72 Å, 2 Sc at 2.01–2.05 Å, 2 Fe at 2.05–2.55 Å
O ×1 at 0.8155 0.1881 0.4070; neighbours 2 Fe at 2.01 Å, 2 Sc at 2.12–2.21 Å
O ×1 at 0.8205 0.1692 0.0603; neighbours 2 Fe at 1.94–2.01 Å, 3 Sc at 2.09–2.54 Å
O ×1 at 0.7027 0.6886 0.4161; neighbours 2 Fe at 1.97 Å, 3 Sc at 2.16–2.85 Å
O ×1 at 0.6983 0.6751 0.0677; neighbours 2 Fe at 1.96–1.99 Å, 3 Sc at 2.10–2.83 Å, 1 Li at 2.48 Å
O ×1 at 0.6660 0.9217 0.7458; neighbours 1 Li at 1.81 Å, 2 Fe at 2.08–2.10 Å, 2 Sc at 2.23 Å
O ×1 at 0.3616 0.0626 0.2505; neighbours 2 Sc at 2.06–2.16 Å, 2 Fe at 2.08 Å
O ×1 at 0.3256 0.3000 0.9208; neighbours 2 Fe at 1.96–2.05 Å, 3 Sc at 2.07–2.85 Å
O ×1 at 0.3145 0.2968 0.5762; neighbours 2 Fe at 1.99–2.02 Å, 3 Sc at 2.13–2.82 Å
O ×1 at 0.1921 0.8138 0.9354; neighbours 1 Li at 1.86 Å, 2 Fe at 1.96–2.15 Å, 3 Sc at 2.21–2.54 Å
O ×1 at 0.1949 0.7978 0.5944; neighbours 1 Li at 1.94 Å, 2 Fe at 2.03–2.16 Å, 2 Sc at 2.21–2.23 Å
O ×1 at 0.1777 0.5692 0.2614; neighbours 2 Fe at 1.94–2.00 Å, 2 Sc at 2.05–2.15 Å
Volume 210.7 Å³ per formula unit, formation energy −2.681 eV/atom

### Li4ScFe3Si8O24
Space group P1 (No. 1), 80 atoms in the conventional cell
Cell: a = 7.258 Å, b = 9.369 Å, c = 13.717 Å, α = 73.98 °, β = 89.79 °, γ = 69.47 °
Li: neighbours 4 O at 2.00–2.13 Å
Sc: neighbours 6 O at 1.99–2.19 Å
Fe: neighbours 6 O at 1.91–2.16 Å
Si: neighbours 4 O at 1.59–1.64 Å
O: neighbours 1 to 2 Si at 1.59–1.64 Å, 0 to 1 Li at 2.00–2.13 Å, 0 to 1 Sc at 1.99–2.19 Å, 0 to 2 Fe at 1.91–2.16 Å
Volume 417.5 Å³ per formula unit, formation energy −2.873 eV/atom